## Crystal structures (computed, machine-learned potential, ±0.05 eV/atom)

Ca10P6SO24
Space group P-3 (No. 147), 41 atoms in the conventional cell
Cell: a = 9.416 Å, c = 6.804 Å
Ca ×2 at 0.3333 0.6667 0.5211
Ca ×2 at 0.6667 0.3333 0.9862
Ca ×6 at 0.0118 0.2577 0.7540
P ×6 at 0.6294 0.0280 0.7472
S ×1 at 0.0000 0.0000 0.0000
O ×6 at 0.2360 0.9317 0.4064
O ×6 at 0.7128 0.1003 0.9443
O ×6 at 0.5313 0.1143 0.6973
O ×6 at 0.5175 0.8412 0.7565
Volume 522.5 Å³ per formula unit, formation energy -3.244 eV/atom

HgGa3
Space group I4/mmm (No. 139), 8 atoms in the conventional cell
Cell: a = 4.325 Å, c = 8.283 Å
Ga ×4 at 0.5000 0.0000 0.7500
Ga ×2 at 0.5000 0.5000 0.0000
Hg ×2 at 0.5000 0.5000 0.5000
Volume 77.5 Å³ per formula unit, formation energy 0.075 eV/atom

MgFe8O8F8
Space group P1 (No. 1), 25 atoms in the conventional cell
Cell: a = 4.935 Å, b = 5.003 Å, c = 11.617 Å, α = 92.00 °, β = 90.43 °, γ = 94.91 °
Mg ×1 at 0.0119 0.4997 0.3743
Fe ×1 at 0.9224 0.0741 0.9944
Fe ×1 at 0.0563 0.9425 0.2350
Fe ×1 at 0.9039 0.0367 0.5112
Fe ×1 at 0.0533 0.8985 0.7525
Fe ×1 at 0.4547 0.4592 0.1210
Fe ×1 at 0.5251 0.5129 0.6244
Fe ×1 at 0.5325 0.5314 0.8743
Fe ×1 at 0.5255 0.5477 0.3713
O ×1 at 0.8315 0.8355 0.3702
O ×1 at 0.7958 0.8142 0.6291
O ×1 at 0.8162 0.8129 0.8768
O ×1 at 0.2756 0.6514 0.2500
O ×1 at 0.3191 0.6603 0.7481
O ×1 at 0.6727 0.3272 0.9979
O ×1 at 0.7256 0.3494 0.4911
O ×1 at 0.1831 0.1670 0.1172
F ×1 at 0.7620 0.8159 0.1219
F ×1 at 0.3008 0.6645 0.9981
F ×1 at 0.2715 0.6518 0.5004
F ×1 at 0.7366 0.3449 0.2481
F ×1 at 0.6948 0.3216 0.7470
F ×1 at 0.2198 0.1952 0.3728
F ×1 at 0.2155 0.1672 0.6180
F ×1 at 0.1936 0.1910 0.8672
Volume 285.6 Å³ per formula unit, formation energy -2.085 eV/atom

---

## Crystal structures (±1.2 kcal/mol per atom)

### Li3FeCPO7
Space group P-1 (No. 2), 26 atoms in the conventional cell
Cell: a = 4.936 Å, b = 6.252 Å, c = 8.640 Å, α = 91.07 °, β = 95.13 °, γ = 91.71 °
Li ×2 at 0.7585 0.2256 0.1247; neighbours 4 O at 1.93–2.11 Å
Li ×2 at 0.8402 0.5467 0.7295; neighbours 5 O at 1.90–2.37 Å
Li ×2 at 0.7050 0.0680 0.7911; neighbours 5 O at 2.06–2.17 Å
Fe ×2 at 0.7989 0.7482 0.3595; neighbours 5 O at 2.00–2.10 Å
P ×2 at 0.6443 0.2499 0.4173; neighbours 4 O at 1.52–1.55 Å
C ×2 at 0.7675 0.7640 0.0262; neighbours 3 O at 1.27–1.29 Å
O ×2 at 0.7723 0.4243 0.3195; neighbours 1 P at 1.55 Å, 2 Li at 2.00–2.07 Å, 1 Fe at 2.05 Å
O ×2 at 0.7851 0.2385 0.5824; neighbours 1 P at 1.53 Å, 1 Fe at 2.07 Å, 2 Li at 2.17–2.28 Å
O ×2 at 0.6689 0.0442 0.3185; neighbours 1 P at 1.54 Å, 1 Fe at 2.00 Å, 2 Li at 2.09–2.11 Å
O ×2 at 0.8458 0.7832 0.8881; neighbours 1 C at 1.29 Å, 3 Li at 1.97–2.09 Å
O ×2 at 0.6559 0.7081 0.5712; neighbours 1 P at 1.52 Å, 1 Li at 1.90 Å, 1 Fe at 2.04 Å
O ×2 at 0.5163 0.7686 0.0492; neighbours 1 C at 1.27 Å, 2 Li at 1.93–2.10 Å
O ×2 at 0.9517 0.7451 0.1405; neighbours 1 C at 1.29 Å, 2 Li at 2.06–2.37 Å, 1 Fe at 2.10 Å
Volume 132.7 Å³ per formula unit, formation energy -665 kcal/mol

---

### CeB3H12
Space group Pa-3 (No. 205), 128 atoms in the conventional cell
Cell: a = 11.221 Å
Ce ×8 at 0.2854 0.2146 0.7854; neighbours 12 H at 2.38–2.43 Å, 6 B at 2.85 Å
B ×24 at 0.7530 0.5357 0.1876; neighbours 4 H at 1.22 Å, 2 Ce at 2.85 Å
H ×24 at 0.7727 0.0305 0.6030; neighbours 1 B at 1.23 Å, 1 Ce at 2.42 Å
H ×24 at 0.8340 0.6086 0.1923; neighbours 1 B at 1.22 Å, 1 Ce at 2.41 Å
H ×24 at 0.4182 0.8276 0.3446; neighbours 1 B at 1.22 Å, 1 Ce at 2.43 Å
H ×24 at 0.2506 0.0170 0.7168; neighbours 1 B at 1.22 Å, 1 Ce at 2.38 Å
Volume 176.6 Å³ per formula unit, formation energy -113 kcal/mol